Crystal structure (computed, ±0.03 eV/atom)

### SmEuSe2
Space group R-3m (No. 166), 12 atoms in the conventional cell
Cell: a = 4.334 Å, c = 21.230 Å
Sm ×3; neighbours 6 Se at 3.06 Å
Eu ×3; neighbours 6 Se at 3.07 Å
Se ×6; neighbours 3 Sm at 3.06 Å, 3 Eu at 3.07 Å
Volume 115.1 Å³ per formula unit, formation energy -2.308 eV/atom
Same arrangement of atoms: CeNdN2, NaTbSe2, RbKCl2, LiVO2